Relaxed crystal structures (calculated, from a machine-learned potential, ±0.03 eV/atom)

### K2CuO2
Space group Immm (No. 71), 10 atoms in the conventional cell
Cell: a = 4.900 Å, b = 5.149 Å, c = 10.495 Å
K ×4 at 0.5000 0.5000 0.7600; neighbours 4 O at 2.65–2.70 Å
Cu ×2 at 0.0000 0.5000 0.5000; neighbours 2 O at 1.72 Å
O ×4 at 0.0000 0.5000 0.6639; neighbours 1 Cu at 1.72 Å, 4 K at 2.65–2.70 Å
Volume 132.4 Å³ per formula unit, formation energy −1.091 eV/atom

### Rb3CoO2
Space group Pnma (No. 62), 24 atoms in the conventional cell
Cell: a = 12.269 Å, b = 7.583 Å, c = 6.185 Å
Rb ×4 at 0.5996 0.7500 0.2792; neighbours 2 O at 2.78 Å
Rb ×8 at 0.6379 0.5004 0.8209; neighbours 4 O at 2.83–2.89 Å
Co ×4 at 0.8817 0.7500 0.8106; neighbours 2 O at 1.75 Å
O ×4 at 0.5280 0.2500 0.0913; neighbours 1 Co at 1.75 Å, 5 Rb at 2.78–2.87 Å
O ×4 at 0.7153 0.2500 0.5192; neighbours 1 Co at 1.76 Å, 5 Rb at 2.78–2.89 Å
Volume 143.8 Å³ per formula unit, formation energy −1.210 eV/atom

### K3ScMo3O12
Space group Pca2_1 (No. 29), 76 atoms in the conventional cell
Cell: a = 10.821 Å, b = 9.279 Å, c = 13.608 Å
K ×4 at 0.7245 0.3208 0.7395; neighbours 8 O at 2.63–3.26 Å
K ×4 at 0.2715 0.0450 0.5387; neighbours 8 O at 2.65–3.44 Å
K ×4 at 0.4818 0.0308 0.2564; neighbours 7 O at 2.68–3.38 Å
Sc ×4 at 0.7634 0.5663 0.4889; neighbours 6 O at 2.06–2.11 Å
Mo ×4 at 0.5363 0.2458 0.0022; neighbours 4 O at 1.74–1.80 Å
Mo ×4 at 0.4401 0.7527 0.9895; neighbours 4 O at 1.74–1.80 Å
Mo ×4 at 0.3327 0.3160 0.7426; neighbours 4 O at 1.73–1.79 Å
O ×4 at 0.9221 0.1181 0.0819; neighbours 1 Mo at 1.75 Å, 4 K at 2.65–3.44 Å
O ×4 at 0.3179 0.4260 0.6354; neighbours 1 Mo at 1.79 Å, 1 Sc at 2.08 Å, 1 K at 2.92 Å
O ×4 at 0.0972 0.7988 0.1174; neighbours 1 Mo at 1.75 Å, 3 K at 2.76–2.90 Å
O ×4 at 0.7229 0.5729 0.3408; neighbours 1 Mo at 1.79 Å, 1 Sc at 2.06 Å, 1 K at 2.77 Å
O ×4 at 0.3668 0.5904 0.0290; neighbours 1 Mo at 1.78 Å, 1 Sc at 2.10 Å, 1 K at 3.14 Å
O ×4 at 0.9863 0.7272 0.7619; neighbours 1 Mo at 1.73 Å, 2 K at 2.63–2.84 Å
O ×4 at 0.3719 0.2742 0.0104; neighbours 1 Mo at 1.80 Å, 1 Sc at 2.10 Å, 1 K at 2.66 Å
O ×4 at 0.8854 0.4000 0.4554; neighbours 1 Mo at 1.78 Å, 1 Sc at 2.08 Å, 1 K at 3.25 Å
O ×4 at 0.6319 0.1843 0.3835; neighbours 1 Mo at 1.74 Å, 3 K at 2.77–3.36 Å
O ×4 at 0.2516 0.1544 0.7288; neighbours 1 Mo at 1.75 Å, 3 K at 2.79–3.38 Å
O ×4 at 0.4330 0.9026 0.4285; neighbours 1 Mo at 1.74 Å, 2 K at 2.66–2.68 Å
O ×4 at 0.6020 0.7271 0.9663; neighbours 1 Mo at 1.80 Å, 1 Sc at 2.11 Å, 1 K at 2.70 Å
Volume 341.6 Å³ per formula unit, formation energy −2.409 eV/atom


Relaxed crystal structures (±5 kJ/mol per atom)

CrSn2
Space group Fddd (No. 70), 48 atoms in the conventional cell, origin choice 2
Cell: a = 5.377 Å, b = 9.310 Å, c = 18.303 Å
Cr ×16 at 0.3750 0.8750 0.2484; neighbours 2 Cr at 2.69 Å, 8 Sn at 2.74–2.82 Å
Sn ×16 at 0.3750 0.8750 0.9555; neighbours 4 Cr at 2.80–2.82 Å, 11 Sn at 2.95–3.47 Å
Sn ×16 at 0.3750 0.7098 0.3750; neighbours 4 Cr at 2.74–2.78 Å, 11 Sn at 3.08–3.47 Å
Volume 57.3 Å³ per formula unit, formation energy 15 kJ/mol

Sc2CdGa
Space group Fm-3m (No. 225), 16 atoms in the conventional cell
Cell: a = 6.830 Å
Sc ×8 at 0.2500 0.7500 0.2500; neighbours 4 Ga at 2.96 Å, 4 Cd at 2.96 Å, 6 Sc at 3.42 Å
Cd ×4 at 0.5000 0.5000 0.0000; neighbours 8 Sc at 2.96 Å
Ga ×4 at 0.5000 0.5000 0.5000; neighbours 8 Sc at 2.96 Å
Volume 79.7 Å³ per formula unit, formation energy -181 kJ/mol